Crystal structures (computed, from a machine-learned potential, ±5 kJ/mol per atom)

CoFe4Bi5O15
Space group P1 (No. 1), 50 atoms in the conventional cell
Cell: a = 5.531 Å, b = 5.568 Å, c = 22.833 Å, α = 83.10 °, β = 89.84 °, γ = 60.32 °
Fe ×1 at 0.1858 0.6261 0.4570
Fe ×1 at 0.7870 0.4228 0.2560
Fe ×1 at 0.3868 0.2259 0.0546
Fe ×1 at 0.8846 0.2255 0.5567
Fe ×1 at 0.4864 0.0253 0.3575
Fe ×1 at 0.0871 0.8248 0.1553
Fe ×1 at 0.6858 0.6280 0.9538
Fe ×1 at 0.2891 0.4281 0.7541
Co ×1 at 0.9866 0.0251 0.8538
Co ×1 at 0.6027 0.7967 0.6572
Bi ×1 at 0.9107 0.1887 0.6996
Bi ×1 at 0.4966 0.0023 0.5044
Bi ×1 at 0.0967 0.8014 0.3010
Bi ×1 at 0.6963 0.6038 0.0990
Bi ×1 at 0.2944 0.4085 0.8975
Bi ×1 at 0.9960 0.0054 0.9971
Bi ×1 at 0.5959 0.8073 0.7969
Bi ×1 at 0.1997 0.6033 0.6032
Bi ×1 at 0.7941 0.4023 0.4011
Bi ×1 at 0.3975 0.2020 0.1998
O ×1 at 0.4012 0.0686 0.7093
O ×1 at 0.0020 0.8789 0.5148
O ×1 at 0.5986 0.6712 0.3145
O ×1 at 0.1981 0.4745 0.1130
O ×1 at 0.7924 0.2794 0.9121
O ×1 at 0.6864 0.1617 0.7913
O ×1 at 0.2978 0.9556 0.5973
O ×1 at 0.8907 0.7589 0.3953
O ×1 at 0.4902 0.5563 0.1945
O ×1 at 0.0912 0.3589 0.9929
O ×1 at 0.8027 0.9768 0.6227
O ×1 at 0.4074 0.7824 0.4221
O ×1 at 0.0052 0.5812 0.2206
O ×1 at 0.6039 0.3867 0.0196
O ×1 at 0.2019 0.1890 0.8164
O ×1 at 0.9083 0.5901 0.7170
O ×1 at 0.5137 0.3815 0.5213
O ×1 at 0.1118 0.1790 0.3213
O ×1 at 0.7120 0.9833 0.1200
O ×1 at 0.3096 0.7880 0.9187
O ×1 at 0.4540 0.5689 0.6929
O ×1 at 0.0549 0.3576 0.4966
O ×1 at 0.6523 0.1542 0.2948
O ×1 at 0.2543 0.9566 0.0940
O ×1 at 0.8507 0.7622 0.8930
O ×1 at 0.8178 0.4853 0.6136
O ×1 at 0.4269 0.2787 0.4139
O ×1 at 0.0272 0.0744 0.2133
O ×1 at 0.6279 0.8772 0.0122
O ×1 at 0.2226 0.6824 0.8103
Volume 302.6 Å³ per formula unit, formation energy -3330 kJ/mol

---

TiCo2Al
Space group Fm-3m (No. 225), 16 atoms in the conventional cell
Cell: a = 5.825 Å
Ti ×4 at 0.0000 0.0000 0.0000
Al ×4 at 0.0000 0.5000 0.0000
Co ×8 at 0.7500 0.7500 0.7500
Volume 49.4 Å³ per formula unit, formation energy -235 kJ/mol
Same arrangement of atoms: Rh2NiGa, VNi2Ga, Lu2RuAg, CrFe2Sn

---

Na2UF6
Space group P321 (No. 150), 9 atoms in the conventional cell
Cell: a = 5.910 Å, c = 3.726 Å
Na ×2 at 0.3333 0.6667 0.9245
U ×1 at 0.0000 0.0000 0.5000
F ×3 at 0.7495 0.7495 0.0000
F ×3 at 0.6246 0.0000 0.5000
Volume 112.7 Å³ per formula unit, formation energy -3130 kJ/mol


Crystal structures (±1.2 kcal/mol per atom)

### CsTmZnTe3
Space group Cmcm (No. 63), 24 atoms in the conventional cell
Cell: a = 4.348 Å, b = 16.631 Å, c = 11.479 Å
Cs ×4 at 0.0000 0.2459 0.7500; neighbours 8 Te at 3.79–4.05 Å, 2 Zn at 4.18 Å, 2 Cs at 4.35 Å, 2 Tm at 5.11 Å
Tm ×4 at 0.0000 0.5000 0.0000; neighbours 6 Te at 3.04 Å, 4 Zn at 3.66 Å, 2 Tm at 4.35 Å, 2 Cs at 5.11 Å
Zn ×4 at 0.5000 0.4605 0.7500; neighbours 4 Te at 2.64–2.73 Å, 4 Tm at 3.66 Å, 2 Cs at 4.18 Å
Te ×8 at 0.5000 0.3781 0.9462; neighbours 1 Zn at 2.64 Å, 2 Tm at 3.04 Å, 3 Cs at 3.83–4.05 Å
Te ×4 at 0.5000 0.0594 0.7500; neighbours 2 Zn at 2.73 Å, 2 Tm at 3.04 Å, 2 Cs at 3.79 Å
Volume 207.5 Å³ per formula unit, formation energy -181 kcal/mol

### SmRhBi
Space group Pnma (No. 62), 12 atoms in the conventional cell
Cell: a = 7.255 Å, b = 4.675 Å, c = 7.897 Å
Sm ×4 at 0.0119 0.2500 0.7996; neighbours 6 Rh at 3.01–3.39 Å, 6 Bi at 3.21–3.34 Å, 6 Sm at 3.71–4.68 Å
Bi ×4 at 0.8108 0.7500 0.5903; neighbours 4 Rh at 2.70–2.87 Å, 6 Sm at 3.21–3.34 Å
Rh ×4 at 0.2069 0.7500 0.5798; neighbours 4 Bi at 2.70–2.87 Å, 6 Sm at 3.01–3.39 Å
Volume 67.0 Å³ per formula unit, formation energy -60 kcal/mol